# Reaction energies between solids at 0 K (computed, from a machine-learned potential)

3 ZnI2 + 2 LaF3 → 3 ZnF2 + 2 LaI3   4.52 ± 0.12 eV
BeS + CdO → BeO + CdS   -2.60 ± 0.09 eV
3 CdTe + Lu2Se3 → 3 CdSe + Lu2Te3   1.38 ± 0.3 eV
3 SrO + 2 ScCl3 → 3 SrCl2 + Sc2O3   -7.81 ± 0.2 eV
Li3N + AlCl3 → 3 LiCl + AlN   -6.90 ± 0.3 eV
2 Li3N + Lu2Te3 → 3 Li2Te + 2 LuN   -7.46 ± 0.4 eV


# Lowest-energy products of mixtures of solids, 0 K

ZnI2 + 2 K ⟶ Zn + 2 KI   -440 ± 10 kJ/mol
Ga2Se3 + 3 Ba ⟶ 2 Ga + 3 BaSe   -1028 ± 30 kJ/mol
PmI3 + Sm ⟶ PmI + SmI2   -147 ± 10 kJ/mol
Nd2Se3 + Fe: no products of lower energy found
LuN + SmN: no products of lower energy found
LiF + EuF3: no products of lower energy found
ZrSe2 + In2Se3: no products of lower energy found
TiF4 + AgF: no products of lower energy found


ZnI2 + Ir: no products of lower energy found
FeBr2 + AcBr3: no products of lower energy found
OsTe2 + 2 Sr → Os + 2 SrTe   -7.57 ± 0.19 eV


# Polymorphs of ZnI2 (±0.5 kcal/mol)

1) I4_1/acd, 107.9 Å³ per formula unit, relative energy 0.0 kcal/mol; a = 12.101 Å, c = 23.572 Å; origin choice 2
   Zn (0.875, 0.365, 0.437): 4 I at 2.61–2.63 Å
   I (0.008, 0.003, 0.124): 2 Zn at 2.61–2.62 Å
   I (0.756, 0.000, 0.250): 2 Zn at 2.63 Å
   I (0.500, 0.250, 0.255): 2 Zn at 2.61 Å
2) P-4m2, 106.6 Å³ per formula unit, relative energy 0.3 kcal/mol; a = 4.131 Å, c = 6.247 Å
   Zn (0.500, 0.500, 0.500): 4 I at 2.62 Å
   I (0.000, 0.500, 0.242): 2 Zn at 2.62 Å
3) R-3m, 94.2 Å³ per formula unit, relative energy 6.5 kcal/mol; a = 4.020 Å, c = 20.187 Å
   Zn (0.000, 0.000, 0.000): 6 I at 2.83 Å
   I (0.000, 0.000, 0.253): 3 Zn at 2.83 Å